# Relaxed crystal structures (calculated, ±0.05 eV/atom)

### CaTi2H2O6
Space group P2_1/c (No. 14), 88 atoms in the conventional cell
Cell: a = 4.926 Å, b = 12.053 Å, c = 15.841 Å, β = 99.32 °
Ca ×4 at 0.7208 0.9505 0.2400; neighbours 6 O at 2.27–2.44 Å
Ca ×4 at 0.2877 0.3105 0.8777; neighbours 8 O at 2.31–2.82 Å
Ti ×4 at 0.1287 0.6968 0.9575; neighbours 6 O at 1.80–2.21 Å
Ti ×4 at 0.7127 0.5127 0.9386; neighbours 6 O at 1.74–2.21 Å
Ti ×4 at 0.0988 0.9103 0.0721; neighbours 6 O at 1.77–2.17 Å
Ti ×4 at 0.4681 0.1128 0.0497; neighbours 6 O at 1.82–2.14 Å
H ×4 at 0.7138 0.2026 0.7899; neighbours 1 O at 0.99 Å
H ×4 at 0.1703 0.0812 0.2085; neighbours 1 O at 0.99 Å
H ×4 at 0.5367 0.2456 0.7066; neighbours 1 O at 0.98 Å
H ×4 at 0.9142 0.1575 0.1981; neighbours 1 O at 0.99 Å
O ×4 at 0.0047 0.4027 0.9592; neighbours 3 Ti at 1.94–2.21 Å, 1 Ca at 2.33 Å
O ×4 at 0.3770 0.8113 0.0474; neighbours 3 Ti at 1.90–2.21 Å, 1 Ca at 2.38 Å
O ×4 at 0.1335 0.1919 0.0160; neighbours 3 Ti at 1.90–2.06 Å, 1 Ca at 2.82 Å
O ×4 at 0.7664 0.0038 0.0345; neighbours 4 Ti at 2.00–2.17 Å
O ×4 at 0.4441 0.6014 0.9870; neighbours 3 Ti at 1.93–2.04 Å, 1 Ca at 2.56 Å
O ×4 at 0.6810 0.2113 0.1184; neighbours 2 Ti at 1.82–1.98 Å
O ×4 at 0.3503 0.0194 0.1337; neighbours 2 Ti at 1.90–1.96 Å, 1 Ca at 2.42 Å
O ×4 at 0.9888 0.8472 0.1616; neighbours 1 Ti at 1.77 Å, 2 Ca at 2.32–2.36 Å
O ×4 at 0.5217 0.2211 0.7648; neighbours 2 H at 0.98 Å, 2 Ca at 2.38–2.52 Å
O ×4 at 0.0282 0.1095 0.2403; neighbours 2 H at 0.99 Å, 2 Ca at 2.44–2.53 Å
O ×4 at 0.5251 0.4652 0.8432; neighbours 1 Ti at 1.74 Å, 2 Ca at 2.27–2.31 Å
O ×4 at 0.9079 0.6215 0.8752; neighbours 2 Ti at 1.80–1.99 Å, 1 Ca at 2.36 Å
Volume 116.0 Å³ per formula unit, formation energy -2.783 eV/atom

### CrNiAl
Space group Imm2 (No. 44), 12 atoms in the conventional cell
Cell: a = 4.347 Å, b = 4.778 Å, c = 7.427 Å
Al ×2 at 0.5000 0.5000 0.3968; neighbours 4 Ni at 2.58 Å, 6 Cr at 2.82–2.87 Å, 2 Al at 2.87 Å
Al ×2 at 0.0000 0.5000 0.1121; neighbours 4 Ni at 2.63 Å, 6 Cr at 2.84–2.88 Å, 2 Al at 2.87 Å
Cr ×4 at 0.2621 0.0000 0.2509; neighbours 2 Cr at 2.07–2.28 Å, 4 Ni at 2.45–2.47 Å, 6 Al at 2.82–2.88 Å
Ni ×4 at 0.0000 0.7493 0.4946; neighbours 2 Ni at 2.38 Å, 4 Cr at 2.45–2.47 Å, 4 Al at 2.58–2.63 Å
Volume 38.6 Å³ per formula unit, formation energy 0.002 eV/atom

### Xe
Space group Fm-3m (No. 225), 4 atoms in the conventional cell
Cell: a = 6.158 Å
Xe ×4 at 0.0000 0.0000 0.0000
Volume 58.4 Å³ per formula unit, formation energy 0.000 eV/atom
Same arrangement of atoms: Ne, Kr, He, Ge

### Li2Ti3NbO8
Space group R-3m (No. 166), 42 atoms in the conventional cell
Cell: a = 5.976 Å, c = 14.701 Å
Li ×6 at 0.0000 0.0000 0.8750; neighbours 4 O at 2.00–2.04 Å
Ti ×9 at 0.3333 0.1667 0.6667; neighbours 6 O at 2.00 Å
Nb ×3 at 0.6667 0.3333 0.8333; neighbours 6 O at 2.04 Å
O ×6 at 0.0000 0.0000 0.7359; neighbours 3 Ti at 2.00 Å, 1 Li at 2.04 Å
O ×18 at 0.8185 0.6371 0.9220; neighbours 1 Li at 2.00 Å, 2 Ti at 2.01 Å, 1 Nb at 2.04 Å
Volume 151.5 Å³ per formula unit, formation energy -2.920 eV/atom
Same arrangement of atoms: Mg2Co3MoS8, Li2Cr3VO8, Li2Co3NbO8, Mg2AlTi3S8

### Li3ErBr6
Space group C2 (No. 5), 20 atoms in the conventional cell
Cell: a = 6.784 Å, b = 11.736 Å, c = 6.739 Å, β = 109.82 °
Li ×2 at 0.5000 0.1719 0.0000; neighbours 6 Br at 2.69–2.81 Å
Li ×2 at 0.5000 0.8327 0.0000; neighbours 6 Br at 2.69–2.83 Å
Li ×2 at 0.5000 0.3384 0.5000; neighbours 6 Br at 2.70–2.78 Å
Er ×2 at 0.5000 0.5022 0.0000; neighbours 6 Br at 2.76 Å
Br ×4 at 0.7476 0.1717 0.7610; neighbours 3 Li at 2.69–2.78 Å, 1 Er at 2.76 Å
Br ×4 at 0.7591 0.8329 0.7478; neighbours 3 Li at 2.69–2.83 Å, 1 Er at 2.76 Å
Br ×4 at 0.2544 0.9953 0.7564; neighbours 3 Li at 2.69–2.81 Å, 1 Er at 2.76 Å
Volume 252.4 Å³ per formula unit, formation energy -1.925 eV/atom

### Na3Zr2Si2PO12
Space group Cc (No. 9), 80 atoms in the conventional cell
Cell: a = 15.667 Å, b = 9.066 Å, c = 9.023 Å, β = 124.65 °
Na ×4 at 0.7411 0.2778 0.0006; neighbours 6 O at 2.35–2.70 Å
Na ×4 at 0.0046 0.6073 0.7519; neighbours 8 O at 2.42–2.92 Å
Na ×4 at 0.3242 0.4286 0.2755; neighbours 8 O at 2.38–3.04 Å
Zr ×4 at 0.1032 0.7497 0.5555; neighbours 6 O at 1.99–2.20 Å
Zr ×4 at 0.8984 0.7438 0.9372; neighbours 6 O at 1.96–2.23 Å
Si ×4 at 0.8570 0.3946 0.7634; neighbours 4 O at 1.61–1.63 Å
Si ×4 at 0.1471 0.3941 0.7361; neighbours 4 O at 1.61–1.63 Å
P ×4 at 0.9973 0.9558 0.7370; neighbours 4 O at 1.53 Å
O ×4 at 0.1536 0.5740 0.7363; neighbours 1 Si at 1.63 Å, 1 Zr at 2.09 Å, 3 Na at 2.44–2.70 Å
O ×4 at 0.8519 0.5727 0.7562; neighbours 1 Si at 1.62 Å, 1 Zr at 2.06 Å, 2 Na at 2.37–2.43 Å
O ×4 at 0.4382 0.5431 0.5602; neighbours 1 P at 1.53 Å, 1 Zr at 2.14 Å, 1 Na at 2.38 Å
O ×4 at 0.0476 0.0634 0.8952; neighbours 1 P at 1.53 Å, 1 Zr at 2.07 Å, 1 Na at 3.02 Å
O ×4 at 0.7549 0.3190 0.7325; neighbours 1 Si at 1.61 Å, 1 Zr at 2.07 Å, 2 Na at 2.43–2.58 Å
O ×4 at 0.2512 0.3314 0.7621; neighbours 1 Si at 1.61 Å, 1 Zr at 2.07 Å, 2 Na at 2.43–2.48 Å
O ×4 at 0.8741 0.3442 0.6083; neighbours 1 Si at 1.63 Å, 1 Zr at 1.96 Å, 1 Na at 2.92 Å
O ×4 at 0.1357 0.3561 0.9006; neighbours 1 Si at 1.63 Å, 1 Zr at 1.99 Å, 2 Na at 2.84–3.04 Å
O ×4 at 0.9559 0.3315 0.9525; neighbours 1 Si at 1.62 Å, 1 Zr at 2.07 Å, 2 Na at 2.42–2.94 Å
O ×4 at 0.0465 0.3314 0.5496; neighbours 1 Si at 1.62 Å, 1 Zr at 2.05 Å, 1 Na at 2.44 Å
O ×4 at 0.0801 0.8566 0.7495; neighbours 1 P at 1.53 Å, 1 Zr at 2.20 Å, 2 Na at 2.35–2.56 Å
O ×4 at 0.9172 0.8601 0.7398; neighbours 1 P at 1.54 Å, 1 Zr at 2.23 Å, 3 Na at 2.54–2.66 Å
Volume 263.6 Å³ per formula unit, formation energy -3.082 eV/atom

### Sr2AlIn3
Space group P3m1 (No. 156), 6 atoms in the conventional cell
Cell: a = 4.919 Å, c = 7.913 Å
Sr ×1 at 0.0000 0.0000 0.7461; neighbours 3 Al at 3.24 Å, 9 In at 3.26–3.69 Å, 2 Sr at 3.92–4.00 Å
Sr ×1 at 0.0000 0.0000 0.2513; neighbours 9 In at 3.28–3.72 Å, 3 Al at 3.68 Å, 2 Sr at 3.92–4.00 Å
Al ×1 at 0.3333 0.6667 0.5478; neighbours 4 In at 2.92–3.17 Å, 6 Sr at 3.24–3.68 Å
In ×1 at 0.6667 0.3333 0.4634; neighbours 3 Al at 2.92 Å, 6 Sr at 3.30–3.62 Å, 1 In at 3.32 Å
In ×1 at 0.6667 0.3333 0.0437; neighbours 4 In at 2.94–3.32 Å, 6 Sr at 3.28–3.69 Å
In ×1 at 0.3333 0.6667 0.9478; neighbours 3 In at 2.94 Å, 1 Al at 3.17 Å, 6 Sr at 3.26–3.72 Å
Volume 165.8 Å³ per formula unit, formation energy -0.479 eV/atom

### C2H10NO4P
Space group Pc (No. 7), 72 atoms in the conventional cell
Cell: a = 6.799 Å, b = 9.573 Å, c = 11.446 Å, β = 125.37 °
P ×2 at 0.5499 0.2252 0.3289; neighbours 4 O at 1.49–1.59 Å
P ×2 at 0.4405 0.7303 0.2000; neighbours 4 O at 1.50–1.59 Å
H ×2 at 0.4470 0.4169 0.2064; neighbours 1 O at 0.99 Å
H ×2 at 0.4839 0.7420 0.0192; neighbours 1 O at 1.04 Å
H ×2 at 0.6040 0.9164 0.3272; neighbours 1 O at 1.00 Å
H ×2 at 0.9458 0.2515 0.4954; neighbours 1 O at 1.00 Å
H ×2 at 0.0996 0.8630 0.2098; neighbours 1 N at 1.04 Å
H ×2 at 0.8680 0.8403 0.2215; neighbours 1 N at 1.03 Å
H ×2 at 0.8574 0.6068 0.1501; neighbours 1 N at 1.02 Å
H ×2 at 0.1318 0.5522 0.2054; neighbours 1 N at 1.04 Å
H ×2 at 0.7794 0.0819 0.1886; neighbours 1 C at 1.09 Å
H ×2 at 0.0380 0.1070 0.1866; neighbours 1 C at 1.08 Å
H ×2 at 0.7874 0.0083 0.0476; neighbours 1 C at 1.08 Å
H ×2 at 0.0593 0.9821 0.4351; neighbours 1 C at 1.08 Å
H ×2 at 0.2437 0.8366 0.4594; neighbours 1 C at 1.09 Å
H ×2 at 0.3043 0.0065 0.4226; neighbours 1 C at 1.09 Å
H ×2 at 0.7216 0.3643 0.1151; neighbours 1 C at 1.09 Å
H ×2 at 0.7891 0.4299 0.9969; neighbours 1 C at 1.08 Å
H ×2 at 0.0029 0.3219 0.1453; neighbours 1 C at 1.08 Å
H ×2 at 0.1608 0.4155 0.3913; neighbours 1 C at 1.09 Å
H ×2 at 0.8801 0.4886 0.3398; neighbours 1 C at 1.09 Å
H ×2 at 0.1377 0.5983 0.4097; neighbours 1 C at 1.09 Å
C ×2 at 0.8928 0.0365 0.1601; neighbours 3 H at 1.08 Å, 1 N at 1.48 Å
C ×2 at 0.8643 0.4009 0.1067; neighbours 3 H at 1.08 Å, 1 N at 1.48 Å
C ×2 at 0.0434 0.5060 0.3458; neighbours 3 H at 1.09 Å, 1 N at 1.48 Å
C ×2 at 0.1648 0.9343 0.4023; neighbours 3 H at 1.08 Å, 1 N at 1.48 Å
N ×2 at 0.0046 0.9075 0.2458; neighbours 2 H at 1.03 Å, 2 C at 1.48 Å
N ×2 at 0.9773 0.5262 0.1989; neighbours 2 H at 1.02–1.04 Å, 2 C at 1.48 Å
O ×2 at 0.4650 0.3171 0.1918; neighbours 1 H at 0.99 Å, 1 P at 1.59 Å
O ×2 at 0.5835 0.7277 0.1291; neighbours 1 H at 1.04 Å, 1 P at 1.59 Å
O ×2 at 0.6014 0.0820 0.3023; neighbours 1 P at 1.49 Å
O ×2 at 0.3708 0.2405 0.3653; neighbours 1 P at 1.51 Å
O ×2 at 0.6153 0.8132 0.3436; neighbours 1 H at 1.00 Å, 1 P at 1.58 Å
O ×2 at 0.7888 0.2988 0.4564; neighbours 1 H at 1.00 Å, 1 P at 1.59 Å
O ×2 at 0.2084 0.8100 0.1070; neighbours 1 P at 1.50 Å
O ×2 at 0.4151 0.5842 0.2378; neighbours 1 P at 1.50 Å
Volume 151.9 Å³ per formula unit, formation energy -0.887 eV/atom